Crystal structures (computed, ±0.05 eV/atom)

### CuGa3
Space group Pm-3m (No. 221), 4 atoms in the conventional cell
Cell: a = 3.963 Å
Ga ×3 at 0.0000 0.5000 0.5000; neighbours 8 Ga at 2.80 Å, 4 Cu at 2.80 Å
Cu ×1 at 0.0000 0.0000 0.0000; neighbours 12 Ga at 2.80 Å
Volume 62.2 Å³ per formula unit, formation energy 0.038 eV/atom

---

### Cu9Ga4
Space group P-43m (No. 215), 52 atoms in the conventional cell
Cell: a = 8.676 Å
Ga ×4 at 0.8751 0.8751 0.1249; neighbours 10 Cu at 2.52–3.00 Å
Ga ×12 at 0.4672 0.1901 0.8099; neighbours 11 Cu at 2.45–2.80 Å
Cu ×4 at 0.1692 0.1692 0.8308; neighbours 6 Cu at 2.50–2.63 Å, 6 Ga at 2.60 Å
Cu ×4 at 0.3952 0.3952 0.6048; neighbours 9 Cu at 2.52–2.58 Å, 3 Ga at 2.59 Å
Cu ×4 at 0.6756 0.6756 0.3244; neighbours 4 Ga at 2.45–3.00 Å, 9 Cu at 2.58–2.65 Å
Cu ×6 at 0.0000 0.0000 0.3550; neighbours 6 Ga at 2.52–2.80 Å, 7 Cu at 2.52–2.79 Å
Cu ×6 at 0.5000 0.5000 0.8541; neighbours 9 Cu at 2.45–2.68 Å, 4 Ga at 2.73 Å
Cu ×12 at 0.9728 0.6814 0.3186; neighbours 8 Cu at 2.45–3.18 Å, 5 Ga at 2.52–2.59 Å
Volume 163.3 Å³ per formula unit, formation energy -0.162 eV/atom

---

### CuGaGeSe4
Space group I-4 (No. 82), 14 atoms in the conventional cell
Cell: a = 5.466 Å, c = 10.646 Å
Ga ×2 at 0.5000 0.5000 0.5000; neighbours 4 Se at 2.42 Å
Cu ×2 at 0.5000 0.0000 0.7500; neighbours 4 Se at 2.43 Å
Ge ×2 at 0.0000 0.5000 0.7500; neighbours 4 Se at 2.37 Å
Se ×8 at 0.7726 0.7628 0.6173; neighbours 1 Ge at 2.37 Å, 1 Ga at 2.42 Å, 1 Cu at 2.43 Å
Volume 159.0 Å³ per formula unit, formation energy -0.525 eV/atom

---

### Hf2CuGa3
Space group Cm (No. 8), 12 atoms in the conventional cell
Cell: a = 9.819 Å, b = 4.097 Å, c = 6.437 Å, β = 130.77 °
Hf ×2 at 0.5427 0.0000 0.8002; neighbours 9 Ga at 2.82–3.17 Å, 3 Cu at 3.01–3.05 Å, 6 Hf at 3.25–4.10 Å
Hf ×2 at 0.4535 0.0000 0.2060; neighbours 9 Ga at 2.84–3.27 Å, 3 Cu at 2.87–2.92 Å, 6 Hf at 3.25–4.10 Å
Ga ×2 at 0.3517 0.5000 0.3867; neighbours 1 Cu at 2.41 Å, 3 Ga at 2.50–2.78 Å, 6 Hf at 2.84–3.27 Å
Ga ×2 at 0.8262 0.0000 0.7919; neighbours 2 Cu at 2.37 Å, 2 Ga at 2.53–2.78 Å, 6 Hf at 2.82–3.10 Å
Ga ×2 at 0.1595 0.0000 0.2040; neighbours 3 Ga at 2.50–2.53 Å, 1 Cu at 2.58 Å, 6 Hf at 2.88–3.17 Å
Cu ×2 at 0.6662 0.5000 0.6112; neighbours 4 Ga at 2.37–2.58 Å, 6 Hf at 2.87–3.05 Å
Volume 98.1 Å³ per formula unit, formation energy -0.520 eV/atom

---

### Cu3HgGaSe4
Space group P-43m (No. 215), 9 atoms in the conventional cell
Cell: a = 5.829 Å
Ga ×1 at 0.0000 0.0000 0.0000; neighbours 4 Se at 2.42 Å
Cu ×3 at 0.0000 0.5000 0.0000; neighbours 4 Se at 2.49 Å
Hg ×1 at 0.5000 0.5000 0.5000; neighbours 4 Se at 2.63 Å
Se ×4 at 0.2396 0.2396 0.2396; neighbours 1 Ga at 2.42 Å, 3 Cu at 2.49 Å, 1 Hg at 2.63 Å
Volume 198.0 Å³ per formula unit, formation energy -0.214 eV/atom

---

### Ho3Cu2Ga4
Space group P3m1 (No. 156), 18 atoms in the conventional cell
Cell: a = 4.292 Å, c = 21.632 Å
Ho ×1 at 0.3333 0.6667 0.2568; neighbours 3 Cu at 2.88 Å, 9 Ga at 2.93–3.33 Å, 8 Ho at 3.39–4.29 Å
Ho ×1 at 0.3333 0.6667 0.5880; neighbours 3 Cu at 2.87 Å, 9 Ga at 2.93–3.32 Å, 8 Ho at 3.38–4.29 Å
Ho ×1 at 0.3333 0.6667 0.9215; neighbours 6 Cu at 2.91–3.11 Å, 6 Ga at 2.96–3.35 Å, 8 Ho at 3.42–4.29 Å
Ho ×1 at 0.3333 0.6667 0.0794; neighbours 6 Cu at 2.91–3.12 Å, 6 Ga at 2.96–3.36 Å, 8 Ho at 3.42–4.29 Å
Ho ×1 at 0.3333 0.6667 0.4134; neighbours 9 Ga at 2.93–3.32 Å, 3 Cu at 3.13 Å, 8 Ho at 3.39–4.29 Å
Ho ×1 at 0.3333 0.6667 0.7444; neighbours 9 Ga at 2.94–3.32 Å, 3 Cu at 3.15 Å, 8 Ho at 3.38–4.29 Å
Ga ×1 at 0.6667 0.3333 0.3411; neighbours 3 Cu at 2.50 Å, 6 Ho at 2.93–3.08 Å
Ga ×1 at 0.6667 0.3333 0.6717; neighbours 3 Cu at 2.50 Å, 6 Ho at 2.94–3.07 Å
Ga ×1 at 0.6667 0.3333 0.1540; neighbours 3 Ga at 2.56 Å, 6 Ho at 2.96–3.33 Å, 1 Cu at 3.15 Å
Ga ×1 at 0.6667 0.3333 0.4861; neighbours 3 Ga at 2.56 Å, 6 Ho at 2.94–3.32 Å
Ga ×1 at 0.6667 0.3333 0.8174; neighbours 3 Ga at 2.56 Å, 6 Ho at 2.94–3.35 Å
Ga ×1 at 0.0000 0.0000 0.1843; neighbours 3 Ga at 2.56 Å, 6 Ho at 2.93–3.36 Å, 1 Cu at 3.04 Å
Ga ×1 at 0.0000 0.0000 0.5155; neighbours 3 Ga at 2.56 Å, 6 Ho at 2.93–3.32 Å, 1 Cu at 3.01 Å
Ga ×1 at 0.0000 0.0000 0.8463; neighbours 3 Ga at 2.56 Å, 6 Ho at 2.96–3.32 Å, 1 Cu at 3.15 Å
Cu ×1 at 0.0000 0.0000 0.3250; neighbours 4 Ga at 2.50–3.04 Å, 6 Ho at 2.88–3.13 Å
Cu ×1 at 0.0000 0.0000 0.6547; neighbours 4 Ga at 2.50–3.01 Å, 6 Ho at 2.87–3.15 Å
Cu ×1 at 0.0000 0.0000 0.9920; neighbours 3 Cu at 2.50 Å, 6 Ho at 2.91–3.12 Å, 1 Ga at 3.15 Å
Cu ×1 at 0.6667 0.3333 0.0086; neighbours 3 Cu at 2.50 Å, 6 Ho at 2.91–3.11 Å, 1 Ga at 3.15 Å
Volume 172.5 Å³ per formula unit, formation energy -0.620 eV/atom

---

### Ho2CuGa3
Space group P3m1 (No. 156), 6 atoms in the conventional cell
Cell: a = 4.323 Å, c = 7.106 Å
Ho ×1 at 0.6667 0.3333 0.7335; neighbours 3 Cu at 2.88 Å, 9 Ga at 2.94–3.32 Å, 8 Ho at 3.36–4.32 Å
Ho ×1 at 0.6667 0.3333 0.2609; neighbours 9 Ga at 2.94–3.33 Å, 3 Cu at 3.16 Å, 8 Ho at 3.36–4.32 Å
Ga ×1 at 0.0000 0.0000 0.4792; neighbours 3 Cu at 2.52 Å, 6 Ho at 2.94–3.08 Å
Ga ×1 at 0.0000 0.0000 0.0422; neighbours 3 Ga at 2.58 Å, 6 Ho at 2.94–3.32 Å
Ga ×1 at 0.3333 0.6667 0.9515; neighbours 3 Ga at 2.58 Å, 6 Ho at 2.94–3.33 Å, 1 Cu at 2.98 Å
Cu ×1 at 0.3333 0.6667 0.5327; neighbours 4 Ga at 2.52–2.98 Å, 6 Ho at 2.88–3.16 Å
Volume 115.0 Å³ per formula unit, formation energy -0.693 eV/atom

---

### Sr2Cu2HoGaO7
Space group Ima2 (No. 46), 52 atoms in the conventional cell
Cell: a = 22.693 Å, b = 5.457 Å, c = 5.364 Å
Sr ×8 at 0.6504 0.0155 0.0008; neighbours 9 O at 2.45–3.11 Å
Ho ×4 at 0.5000 0.0000 0.9977; neighbours 8 O at 2.35–2.41 Å
Ga ×4 at 0.7500 0.9293 0.5411; neighbours 4 O at 1.83–1.89 Å
Cu ×8 at 0.5722 0.9993 0.4975; neighbours 5 O at 1.92–2.37 Å
O ×4 at 0.7500 0.6175 0.3906; neighbours 2 Ga at 1.88 Å, 2 Sr at 2.45 Å
O ×8 at 0.5642 0.7515 0.2458; neighbours 2 Cu at 1.92 Å, 2 Ho at 2.39–2.41 Å, 2 Sr at 2.76–2.80 Å
O ×8 at 0.5614 0.2476 0.7496; neighbours 2 Cu at 1.93 Å, 2 Ho at 2.35–2.38 Å, 2 Sr at 2.74 Å
O ×8 at 0.6758 0.4569 0.9754; neighbours 1 Ga at 1.83 Å, 1 Cu at 2.37 Å, 4 Sr at 2.48–3.11 Å
Volume 166.1 Å³ per formula unit, formation energy -2.457 eV/atom

* * *

Crystal structures (±0.05 eV per atom)

### CuInGaO4
Space group R3m (No. 160), 21 atoms in the conventional cell
Cell: a = 3.377 Å, c = 24.202 Å
In ×3 at 0.0000 0.0000 0.9993; neighbours 6 O at 2.17–2.23 Å
Ga ×3 at 0.0000 0.0000 0.7888; neighbours 5 O at 1.90–1.95 Å
Cu ×3 at 0.3333 0.6667 0.8808; neighbours 5 O at 1.93–2.13 Å
O ×3 at 0.3333 0.6667 0.7930; neighbours 3 Ga at 1.95 Å, 1 Cu at 2.13 Å
O ×3 at 0.0000 0.0000 0.8673; neighbours 1 Ga at 1.90 Å, 3 Cu at 1.98 Å
O ×3 at 0.3333 0.6667 0.9604; neighbours 1 Cu at 1.93 Å, 3 In at 2.17 Å
O ×3 at 0.0000 0.0000 0.7104; neighbours 1 Ga at 1.90 Å, 3 In at 2.23 Å
Volume 79.7 Å³ per formula unit, formation energy -11.64 eV per formula unit

### K2CuGa3Se6
Space group C2/c (No. 15), 96 atoms in the conventional cell
Cell: a = 10.961 Å, b = 10.984 Å, c = 20.640 Å, β = 97.67 °
K ×8 at 0.4129 0.1933 0.4192; neighbours 8 Se at 3.28–4.22 Å
K ×8 at 0.8283 0.0672 0.5809; neighbours 8 Se at 3.29–4.22 Å
Ga ×8 at 0.7827 0.9366 0.8808; neighbours 4 Se at 2.39–2.43 Å
Ga ×8 at 0.4666 0.8129 0.1185; neighbours 4 Se at 2.39–2.42 Å
Ga ×4 at 0.5000 0.0583 0.2500; neighbours 4 Se at 2.39–2.41 Å
Ga ×4 at 0.5000 0.5679 0.2500; neighbours 4 Se at 2.39–2.41 Å
Cu ×8 at 0.7499 0.8133 0.2499; neighbours 4 Se at 2.42–2.44 Å
Se ×8 at 0.3508 0.6813 0.1796; neighbours 2 Ga at 2.39 Å, 1 Cu at 2.42 Å, 2 K at 3.31–3.40 Å
Se ×8 at 0.5883 0.2982 0.5486; neighbours 2 Ga at 2.42 Å, 4 K at 3.28–4.22 Å
Se ×8 at 0.6133 0.0552 0.6794; neighbours 2 Ga at 2.39 Å, 1 Cu at 2.42 Å, 2 K at 3.31–3.39 Å
Se ×8 at 0.6899 0.0753 0.9515; neighbours 2 Ga at 2.42 Å, 4 K at 3.29–4.22 Å
Se ×8 at 0.9009 0.0654 0.8194; neighbours 2 Ga at 2.39 Å, 1 Cu at 2.44 Å, 2 K at 3.35–3.38 Å
Se ×8 at 0.6336 0.1920 0.3193; neighbours 2 Ga at 2.39 Å, 1 Cu at 2.44 Å, 2 K at 3.34–3.38 Å
Volume 307.8 Å³ per formula unit, formation energy -11.87 eV per formula unit

### LaCuGa3
Space group I-4m2 (No. 119), 10 atoms in the conventional cell
Cell: a = 4.222 Å, c = 10.541 Å
La ×2 at 0.5000 0.5000 0.5000; neighbours 14 Ga at 3.24–4.02 Å, 4 Cu at 3.38 Å, 4 La at 4.22 Å
Ga ×4 at 0.0000 0.0000 0.6184; neighbours 3 Ga at 2.50–2.53 Å, 2 Cu at 2.53 Å, 5 La at 3.24–4.02 Å
Ga ×2 at 0.5000 0.0000 0.7500; neighbours 4 Ga at 2.53 Å, 4 Cu at 2.99 Å, 4 La at 3.38 Å
Cu ×2 at 0.0000 0.5000 0.7500; neighbours 8 Ga at 2.53–2.99 Å, 4 La at 3.38 Å
Volume 93.9 Å³ per formula unit, formation energy -3.06 eV per formula unit

### SrCuLaGaO5
Space group Cc (No. 9), 36 atoms in the conventional cell
Cell: a = 17.263 Å, b = 5.536 Å, c = 5.323 Å, β = 107.75 °
Sr ×4 at 0.8603 0.7344 0.5635; neighbours 9 O at 2.52–3.17 Å
La ×4 at 0.1466 0.7337 0.8515; neighbours 9 O at 2.46–3.32 Å
Ga ×4 at 0.9991 0.1823 0.7440; neighbours 4 O at 1.80–1.90 Å
Cu ×4 at 0.7540 0.2516 0.4570; neighbours 5 O at 1.92–2.39 Å
O ×4 at 0.2496 0.4956 0.2062; neighbours 2 Cu at 1.92 Å, 2 La at 2.49–2.53 Å, 2 Sr at 2.67–2.71 Å
O ×4 at 0.0060 0.8716 0.6035; neighbours 2 Ga at 1.89 Å, 1 La at 2.50 Å, 1 Sr at 2.57 Å
O ×4 at 0.0979 0.3154 0.7683; neighbours 1 Ga at 1.83 Å, 4 La at 2.46–3.32 Å
O ×4 at 0.8983 0.2946 0.5816; neighbours 1 Ga at 1.80 Å, 1 Cu at 2.39 Å, 4 Sr at 2.52–3.17 Å
O ×4 at 0.2381 0.9995 0.1903; neighbours 2 Cu at 1.93 Å, 2 La at 2.49 Å, 2 Sr at 2.73–2.74 Å
Volume 121.1 Å³ per formula unit, formation energy -23.47 eV per formula unit